## Crystal structures (calculated, ±0.03 eV per atom)

K2Si6GeO15
Space group Cc (No. 9), 96 atoms in the conventional cell
Cell: a = 12.508 Å, b = 7.118 Å, c = 14.719 Å, β = 106.92 °
K ×4 at 0.8552 0.9435 0.7932; neighbours 10 O at 2.64–3.47 Å
K ×4 at 0.3923 0.8113 0.5980; neighbours 9 O at 2.71–3.55 Å
Si ×4 at 0.5782 0.9937 0.8308; neighbours 4 O at 1.57–1.64 Å
Si ×4 at 0.4131 0.2732 0.5233; neighbours 4 O at 1.59–1.64 Å
Si ×4 at 0.5804 0.5370 0.5053; neighbours 4 O at 1.58–1.64 Å
Si ×4 at 0.6208 0.5770 0.8106; neighbours 4 O at 1.59–1.64 Å
Si ×4 at 0.8458 0.4586 0.8283; neighbours 4 O at 1.58–1.64 Å
Si ×4 at 0.6854 0.9125 0.5415; neighbours 4 O at 1.58–1.63 Å
Ge ×4 at 0.6473 0.2521 0.6729; neighbours 6 O at 1.85–1.89 Å
O ×4 at 0.5568 0.7778 0.7911; neighbours 2 Si at 1.62–1.64 Å, 2 K at 2.99–3.47 Å
O ×4 at 0.7556 0.6160 0.8406; neighbours 2 Si at 1.64 Å, 1 K at 2.82 Å
O ×4 at 0.4509 0.4837 0.4998; neighbours 2 Si at 1.64 Å, 2 K at 2.95–2.97 Å
O ×4 at 0.5902 0.7550 0.5400; neighbours 2 Si at 1.63 Å, 1 K at 2.87 Å
O ×4 at 0.5889 0.4707 0.8971; neighbours 2 Si at 1.63 Å, 1 K at 2.88 Å
O ×4 at 0.8877 0.3438 0.9258; neighbours 2 Si at 1.60 Å, 2 K at 3.41–3.52 Å
O ×4 at 0.6471 0.9748 0.9421; neighbours 2 Si at 1.62 Å
O ×4 at 0.2980 0.2912 0.5503; neighbours 2 Si at 1.61–1.63 Å
O ×4 at 0.6495 0.1113 0.7789; neighbours 1 Si at 1.57 Å, 1 Ge at 1.85 Å, 1 K at 2.79 Å
O ×4 at 0.2947 0.1736 0.2397; neighbours 1 Si at 1.58 Å, 1 Ge at 1.89 Å, 2 K at 2.71–2.88 Å
O ×4 at 0.2147 0.4498 0.1298; neighbours 1 Si at 1.58 Å, 1 Ge at 1.87 Å, 2 K at 2.64–3.03 Å
O ×4 at 0.5057 0.8337 0.1041; neighbours 1 Si at 1.59 Å, 1 Ge at 1.87 Å, 1 K at 2.89 Å
O ×4 at 0.1655 0.1052 0.0716; neighbours 1 Si at 1.58 Å, 1 Ge at 1.87 Å, 1 K at 2.81 Å
O ×4 at 0.5798 0.5447 0.2163; neighbours 1 Si at 1.59 Å, 1 Ge at 1.88 Å, 2 K at 3.32–3.55 Å
O ×4 at 0.4527 0.9224 0.3171; neighbours 2 Si at 1.63 Å, 1 K at 2.85 Å
Volume 313.4 Å³ per formula unit, formation energy -70.76 eV per formula unit

KTaGe3O9
Space group P-6c2 (No. 188), 28 atoms in the conventional cell
Cell: a = 6.938 Å, c = 10.177 Å
K ×2 at 0.6667 0.3333 0.5000; neighbours 12 O at 2.89–3.54 Å
Ta ×2 at 0.3333 0.6667 0.5000; neighbours 6 O at 1.97 Å
Ge ×6 at 0.0706 0.2908 0.7500; neighbours 4 O at 1.72–1.75 Å
O ×6 at 0.2650 0.2008 0.7500; neighbours 2 Ge at 1.75 Å, 2 K at 3.54 Å
O ×12 at 0.0935 0.4405 0.6099; neighbours 1 Ge at 1.72 Å, 1 Ta at 1.97 Å, 1 K at 2.89 Å
Volume 212.1 Å³ per formula unit, formation energy -32.43 eV per formula unit
Same arrangement of atoms: KZnP3O9, RbTaGe3O9, BaSnSi3O9, RbBe3ZnF9